Crystal structures (computed, ±0.05 eV/atom)

VP2
Space group C2/m (No. 12), 12 atoms in the conventional cell
Cell: a = 8.442 Å, b = 3.083 Å, c = 7.156 Å, β = 119.32 °
V ×4 at 0.3434 0.5000 0.8020; neighbours 8 P at 2.42–2.48 Å, 3 V at 2.77–3.08 Å
P ×4 at 0.1409 0.0000 0.5292; neighbours 1 P at 2.20 Å, 3 V at 2.42–2.44 Å
P ×4 at 0.4000 0.0000 0.0999; neighbours 5 V at 2.46–2.48 Å
Volume 40.6 Å³ per formula unit, formation energy −0.642 eV/atom

K2BC3N3
Space group Fdd2 (No. 43), 72 atoms in the conventional cell
Cell: a = 10.512 Å, b = 13.338 Å, c = 8.918 Å
K ×16 at 0.5828 0.7047 0.2465; neighbours 6 N at 2.83–3.01 Å, 1 B at 3.57 Å
B ×8 at 0.0000 0.0000 0.5373; neighbours 3 C at 1.50 Å, 2 K at 3.57 Å
C ×8 at 0.0000 0.5000 0.8687; neighbours 1 N at 1.18 Å, 1 B at 1.50 Å
C ×16 at 0.1009 0.9420 0.6208; neighbours 1 N at 1.18 Å, 1 B at 1.51 Å
N ×8 at 0.0000 0.0000 0.2364; neighbours 1 C at 1.18 Å, 4 K at 2.83–2.87 Å
N ×16 at 0.1832 0.8989 0.6831; neighbours 1 C at 1.18 Å, 4 K at 2.85–3.01 Å
Volume 156.3 Å³ per formula unit, formation energy −0.253 eV/atom

Li3FeTi2O6
Space group C2/m (No. 12), 24 atoms in the conventional cell
Cell: a = 12.870 Å, b = 2.922 Å, c = 5.937 Å, β = 104.22 °
Li ×2 at 0.5000 0.5000 0.0000; neighbours 6 O at 2.08–2.17 Å
Li ×4 at 0.3356 0.0000 0.6678; neighbours 6 O at 2.06–2.17 Å
Ti ×4 at 0.3389 0.0000 0.1779; neighbours 6 O at 1.92–2.07 Å
Fe ×2 at 0.5000 0.5000 0.5000; neighbours 6 O at 2.09–2.13 Å
O ×4 at 0.8295 0.0000 0.4009; neighbours 2 Ti at 2.00 Å, 3 Li at 2.06–2.14 Å, 1 Fe at 2.13 Å
O ×4 at 0.6736 0.5000 0.0666; neighbours 3 Ti at 2.04–2.07 Å, 3 Li at 2.17 Å
O ×4 at 0.5077 0.0000 0.7559; neighbours 1 Ti at 1.92 Å, 3 Li at 2.08–2.15 Å, 2 Fe at 2.09 Å
Volume 108.2 Å³ per formula unit, formation energy −2.616 eV/atom

Pr3Nd
Space group I4/mmm (No. 139), 8 atoms in the conventional cell
Cell: a = 5.112 Å, c = 10.213 Å
Pr ×4 at 0.5000 0.0000 0.7500; neighbours 4 Nd at 3.61 Å, 8 Pr at 3.61 Å
Pr ×2 at 0.5000 0.5000 0.0000; neighbours 8 Pr at 3.61 Å, 4 Nd at 3.61 Å
Nd ×2 at 0.0000 0.0000 0.0000; neighbours 12 Pr at 3.61 Å
Volume 133.5 Å³ per formula unit, formation energy 0.013 eV/atom
Same arrangement of atoms: SrEu3, AgPb3, Rb3Lu, MgPd3

Ca3Cu2Al7
Space group R-3m (No. 166), 36 atoms in the conventional cell
Cell: a = 5.567 Å, c = 25.683 Å
Ca ×3 at 0.0000 0.0000 0.0000; neighbours 6 Cu at 3.21 Å, 12 Al at 3.42 Å, 2 Ca at 3.67 Å
Ca ×6 at 0.3333 0.6667 0.8095; neighbours 12 Al at 3.25–3.31 Å, 4 Ca at 3.44–3.67 Å
Al ×3 at 0.6667 0.3333 0.8333; neighbours 6 Al at 2.82 Å, 6 Ca at 3.27 Å
Al ×18 at 0.8354 0.1646 0.7439; neighbours 2 Cu at 2.53–2.57 Å, 5 Al at 2.75–2.82 Å, 5 Ca at 3.25–3.42 Å
Cu ×6 at 0.6667 0.3333 0.6684; neighbours 6 Al at 2.53–2.57 Å, 3 Ca at 3.21 Å, 3 Cu at 3.22 Å
Volume 229.8 Å³ per formula unit, formation energy −0.316 eV/atom
Same arrangement of atoms: Y3Cu2Al7, Gd3Ag2Al7, Ca3Ag2Al7

Cu3NdSe2ClO8
Space group Pmmn (No. 59), 30 atoms in the conventional cell, origin choice 2
Cell: a = 6.347 Å, b = 9.588 Å, c = 7.029 Å
Nd ×2 at 0.7500 0.7500 0.2351; neighbours 8 O at 2.35–2.53 Å
Cu ×4 at 0.0000 0.0000 0.5000; neighbours 4 O at 1.90–2.01 Å
Cu ×2 at 0.7500 0.7500 0.7035; neighbours 4 O at 1.92–1.97 Å
Se ×4 at 0.2500 0.9441 0.0953; neighbours 3 O at 1.69 Å
Cl ×2 at 0.7500 0.2500 0.3551
O ×4 at 0.2500 0.3798 0.0787; neighbours 1 Se at 1.69 Å, 1 Cu at 1.97 Å, 1 Nd at 2.53 Å
O ×8 at 0.5414 0.0837 0.7593; neighbours 1 Se at 1.69 Å, 1 Cu at 2.01 Å, 1 Nd at 2.44 Å
O ×4 at 0.2500 0.1097 0.4916; neighbours 3 Cu at 1.90–1.92 Å, 1 Nd at 2.35 Å
Volume 213.9 Å³ per formula unit, formation energy −1.467 eV/atom

Ba6Lu2Al4O15
Space group P2/c (No. 13), 54 atoms in the conventional cell
Cell: a = 7.759 Å, b = 5.843 Å, c = 18.185 Å, β = 91.67 °
Ba ×4 at 0.4995 0.7545 0.5810; neighbours 10 O at 2.50–3.15 Å
Ba ×4 at 0.0281 0.7479 0.5898; neighbours 11 O at 2.73–3.60 Å
Ba ×2 at 0.0000 0.7283 0.2500; neighbours 10 O at 2.67–3.60 Å
Ba ×2 at 0.5000 0.6826 0.2500; neighbours 8 O at 2.76–2.93 Å
Lu ×4 at 0.2469 0.7492 0.4108; neighbours 6 O at 2.17–2.35 Å
Al ×4 at 0.2470 0.7477 0.0557; neighbours 4 O at 1.77 Å
Al ×4 at 0.2226 0.7648 0.7685; neighbours 4 O at 1.72–1.77 Å
O ×2 at 0.0000 0.2103 0.2500; neighbours 2 Al at 1.76 Å, 4 Ba at 2.82–3.03 Å
O ×4 at 0.2343 0.5017 0.5002; neighbours 1 Al at 1.77 Å, 1 Lu at 2.18 Å, 4 Ba at 2.73–2.98 Å
O ×4 at 0.0539 0.7614 0.1060; neighbours 1 Al at 1.78 Å, 1 Lu at 2.35 Å, 4 Ba at 2.67–3.60 Å
O ×4 at 0.2356 0.0134 0.4946; neighbours 1 Al at 1.78 Å, 1 Lu at 2.17 Å, 4 Ba at 2.85–2.96 Å
O ×4 at 0.3111 0.3210 0.1872; neighbours 1 Al at 1.72 Å, 4 Ba at 2.50–3.60 Å
O ×4 at 0.2446 0.4608 0.3334; neighbours 1 Al at 1.77 Å, 1 Lu at 2.19 Å, 4 Ba at 2.79–2.86 Å
O ×4 at 0.2715 0.9783 0.3145; neighbours 1 Al at 1.75 Å, 1 Lu at 2.22 Å, 4 Ba at 2.76–3.35 Å
O ×4 at 0.4629 0.7524 0.0910; neighbours 1 Al at 1.78 Å, 1 Lu at 2.25 Å, 4 Ba at 2.90–3.15 Å
Volume 412.0 Å³ per formula unit, formation energy −3.458 eV/atom

Cr2As
Space group P-62m (No. 189), 9 atoms in the conventional cell
Cell: a = 6.467 Å, c = 3.464 Å
Cr ×3 at 0.6022 0.6022 0.0000; neighbours 5 As at 2.57–2.63 Å, 12 Cr at 2.83–3.46 Å
Cr ×3 at 0.0000 0.7447 0.5000; neighbours 4 As at 2.39–2.45 Å, 10 Cr at 2.83–3.46 Å
As ×2 at 0.3333 0.6667 0.5000; neighbours 9 Cr at 2.45–2.63 Å
As ×1 at 0.0000 0.0000 0.0000; neighbours 9 Cr at 2.39–2.57 Å
Volume 41.8 Å³ per formula unit, formation energy −0.100 eV/atom